Relaxed crystal structures (computed, from a machine-learned potential, ±0.05 eV per atom)

YPdSi
Space group Pmmn (No. 59), 24 atoms in the conventional cell, origin choice 2
Cell: a = 4.296 Å, b = 13.845 Å, c = 7.405 Å
Y ×4 at 0.2500 0.4987 0.7092
Y ×2 at 0.2500 0.7500 0.7912
Y ×2 at 0.2500 0.2500 0.7993
Si ×4 at 0.2500 0.3966 0.0918
Si ×4 at 0.2500 0.8437 0.4084
Pd ×4 at 0.2500 0.3580 0.4227
Pd ×4 at 0.2500 0.9055 0.0809
Volume 55.1 Å³ per formula unit, formation energy -3.18 eV per formula unit

---

Pd3Hg
Space group P6_3/mmc (No. 194), 8 atoms in the conventional cell
Cell: a = 5.593 Å, c = 4.604 Å
Hg ×2 at 0.3333 0.6667 0.7500
Pd ×6 at 0.1652 0.3303 0.2500
Volume 62.4 Å³ per formula unit, formation energy -0.88 eV per formula unit

---

Sr2Cu2CeEuRuO10
Space group I4mm (No. 107), 34 atoms in the conventional cell
Cell: a = 3.844 Å, c = 28.219 Å
Sr ×2 at 0.0000 0.0000 0.4151
Sr ×2 at 0.5000 0.5000 0.0666
Ce ×2 at 0.5000 0.5000 0.1981
Eu ×2 at 0.0000 0.0000 0.2889
Cu ×2 at 0.5000 0.5000 0.3481
Cu ×2 at 0.0000 0.0000 0.1363
Ru ×2 at 0.5000 0.5000 0.4925
O ×2 at 0.5000 0.5000 0.4251
O ×2 at 0.0000 0.0000 0.0609
O ×4 at 0.0000 0.5000 0.3431
O ×4 at 0.5000 0.0000 0.1436
O ×4 at 0.0000 0.5000 0.2407
O ×4 at 0.5000 0.0000 0.9935
Volume 208.5 Å³ per formula unit, formation energy -39.95 eV per formula unit